Crystal structure (calculated, ±0.05 eV per atom)

### YPtGe
Space group Pnma (No. 62), 12 atoms in the conventional cell
Cell: a = 6.961 Å, b = 4.327 Å, c = 7.523 Å
Y ×4 at 0.9974 0.7500 0.2959
Ge ×4 at 0.3102 0.7500 0.5886
Pt ×4 at 0.7039 0.7500 0.5840
Volume 56.6 Å³ per formula unit, formation energy -3.61 eV per formula unit


Crystal structures (±0.07 eV per atom)

YPtGe2
Space group Immm (No. 71), 32 atoms in the conventional cell
Cell: a = 4.280 Å, b = 8.643 Å, c = 16.281 Å
Y ×4 at 0.5000 0.2586 0.5000; neighbours 10 Ge at 3.22–3.40 Å, 4 Pt at 3.23 Å, 6 Y at 3.88–4.47 Å
Y ×4 at 0.0000 0.0000 0.7990; neighbours 9 Ge at 2.97–3.67 Å, 6 Pt at 3.17–3.26 Å, 4 Y at 3.88–4.28 Å
Ge ×4 at 0.5000 0.5000 0.9262; neighbours 1 Ge at 2.40 Å, 2 Pt at 2.47 Å, 5 Y at 3.32–3.67 Å
Ge ×4 at 0.5000 0.0000 0.9260; neighbours 1 Ge at 2.41 Å, 2 Pt at 2.49 Å, 6 Y at 2.98–3.22 Å
Ge ×8 at 0.5000 0.8499 0.7007; neighbours 3 Pt at 2.46–2.61 Å, 1 Ge at 2.59 Å, 4 Y at 2.97–3.40 Å
Pt ×8 at 0.5000 0.7487 0.8516; neighbours 5 Ge at 2.46–2.61 Å, 5 Y at 3.17–3.26 Å
Volume 75.3 Å³ per formula unit, formation energy -3.73 eV per formula unit

---

Yb2PtGe6
Space group Amm2 (No. 38), 18 atoms in the conventional cell
Cell: a = 4.087 Å, b = 3.977 Å, c = 21.792 Å
Yb ×2 at 0.5000 0.5000 0.4988; neighbours 10 Ge at 2.97–3.12 Å, 6 Yb at 3.98–4.09 Å
Yb ×2 at 0.5000 0.0000 0.3372; neighbours 10 Ge at 3.08–3.41 Å, 4 Pt at 3.12 Å, 6 Yb at 3.98–4.09 Å
Ge ×2 at 0.5000 0.5000 0.2145; neighbours 5 Ge at 2.47–2.85 Å, 2 Pt at 2.48 Å, 2 Yb at 3.33 Å
Ge ×2 at 0.5000 0.5000 0.1010; neighbours 5 Ge at 2.47–2.85 Å, 2 Yb at 2.99 Å
Ge ×2 at 0.0000 0.0000 0.4603; neighbours 2 Ge at 2.50 Å, 6 Yb at 2.97–3.37 Å
Ge ×2 at 0.0000 0.5000 0.3905; neighbours 1 Pt at 2.42 Å, 2 Ge at 2.50 Å, 6 Yb at 3.08–3.12 Å
Ge ×2 at 0.0000 0.0000 0.0985; neighbours 5 Ge at 2.48–2.85 Å, 2 Yb at 2.98 Å
Ge ×2 at 0.0000 0.0000 0.2121; neighbours 2 Pt at 2.47 Å, 5 Ge at 2.48–2.85 Å, 2 Yb at 3.41 Å
Pt ×2 at 0.0000 0.5000 0.2793; neighbours 5 Ge at 2.42–2.48 Å, 4 Yb at 3.12 Å
Volume 177.1 Å³ per formula unit, formation energy -3.99 eV per formula unit

---

ZrPtGe
Space group Pnma (No. 62), 12 atoms in the conventional cell
Cell: a = 6.647 Å, b = 3.959 Å, c = 7.643 Å
Zr ×4 at 0.0267 0.7500 0.1820; neighbours 5 Ge at 2.77–2.87 Å, 6 Pt at 3.00–3.15 Å, 6 Zr at 3.43–3.96 Å
Ge ×4 at 0.2560 0.7500 0.8784; neighbours 4 Pt at 2.52–2.62 Å, 5 Zr at 2.77–2.87 Å
Pt ×4 at 0.1451 0.7500 0.5635; neighbours 4 Ge at 2.52–2.62 Å, 2 Pt at 2.93 Å, 6 Zr at 3.00–3.15 Å
Volume 50.3 Å³ per formula unit, formation energy -3.21 eV per formula unit

---

ZrPtGe
Space group F-43m (No. 216), 12 atoms in the conventional cell
Cell: a = 6.263 Å
Zr ×4 at 0.7500 0.7500 0.7500; neighbours 4 Pt at 2.71 Å, 4 Ge at 2.71 Å
Ge ×4 at 0.5000 0.0000 0.5000; neighbours 4 Zr at 2.71 Å, 6 Pt at 3.13 Å
Pt ×4 at 0.0000 0.5000 0.0000; neighbours 4 Zr at 2.71 Å, 6 Ge at 3.13 Å
Volume 61.4 Å³ per formula unit, formation energy -0.83 eV per formula unit

---

Pu3Ge
Space group Pm-3m (No. 221), 4 atoms in the conventional cell
Cell: a = 4.513 Å
Pu ×3 at 0.5000 0.0000 0.5000; neighbours 14 Pu at 3.19–4.51 Å, 4 Ge at 3.19 Å
Ge ×1 at 0.0000 0.0000 0.0000; neighbours 12 Pu at 3.19 Å
Volume 91.9 Å³ per formula unit, formation energy -1.81 eV per formula unit

---

PuGe3
Space group Pm-3m (No. 221), 4 atoms in the conventional cell
Cell: a = 4.206 Å
Pu ×1 at 0.5000 0.5000 0.5000; neighbours 12 Ge at 2.97 Å, 6 Pu at 4.21 Å
Ge ×3 at 0.5000 0.0000 0.0000; neighbours 4 Pu at 2.97 Å
Volume 74.4 Å³ per formula unit, formation energy -1.90 eV per formula unit

---

PuGe2
Space group I4_1/amd (No. 141), 12 atoms in the conventional cell, origin choice 2
Cell: a = 3.976 Å, c = 15.983 Å
Pu ×4 at 0.5000 0.2500 0.1250; neighbours 12 Ge at 3.09–3.37 Å, 8 Pu at 3.98–4.46 Å
Ge ×8 at 0.0000 0.7500 0.2047; neighbours 3 Ge at 2.46–2.55 Å, 6 Pu at 3.09–3.37 Å
Volume 63.2 Å³ per formula unit, formation energy -1.46 eV per formula unit

---

RbGe
Space group P4/mmm (No. 123), 2 atoms in the conventional cell
Cell: a = 3.198 Å, c = 5.624 Å
Rb ×1 at 0.0000 0.0000 0.0000; neighbours 8 Rb at 3.20–4.52 Å, 8 Ge at 3.61 Å
Ge ×1 at 0.5000 0.5000 0.5000; neighbours 8 Rb at 3.61 Å
Volume 57.5 Å³ per formula unit, formation energy 0.82 eV per formula unit